Mixtures of solids and their lowest-energy products at 0 K (calculated, machine-learned potential)

NdI3 + 2 RbI = Rb2NdI5   -70 ± 6 kJ/mol
AcN + Zr3N4: no products of lower energy found
YbF3 + Re: no products of lower energy found
3 CeS2 + 2 Na2S = NaS2 + 3 NaCeS2   -63 ± 30 kJ/mol

* * *

LuI3 + Ce -> Lu + CeI3   -1.03 ± 0.1 eV
Rh2O3 + 3 Sr -> 2 Rh + 3 SrO   -14.16 ± 0.16 eV
In2O3 + 2 Tb -> 2 In + Tb2O3   -9.65 ± 0.14 eV
ThO2 + 2 MoO3 -> ThMo2O8   -0.20 ± 0.18 eV
Fe2O3 + 3 Ba -> 2 Fe + 3 BaO   -8.58 ± 0.16 eV
Pm2S3 + Sm2S3: no products of lower energy found
2 MoO3 + P2O5 -> Mo2P2O11   -1.27 ± 0.2 eV
CuS + Ac2S3: no products of lower energy found